# Polymorphs of LiCr4P3O12 (computed, from a machine-learned potential, ±3 kcal/mol)

A) Cc, 213.5 Å³ per formula unit, relative energy 26.0 kcal/mol
   Li: 4 O at 2.12–2.30 Å
   Cr: 5 to 6 O at 2.01–2.41 Å
   P: 4 O at 1.52–1.57 Å
   O: 1 P at 1.52–1.57 Å, 1 to 2 Cr at 2.01–2.41 Å, 0 to 1 Li at 2.12–2.30 Å
B) P2_1/c, 245.1 Å³ per formula unit, relative energy 19.4 kcal/mol
   Li: 4 O at 1.94–2.29 Å
   Cr: 5 O at 1.93–2.49 Å
   P: 4 O at 1.49–1.58 Å
   O: 1 P at 1.49–1.58 Å, 1 to 3 Cr at 1.93–2.49 Å, 0 to 1 Li at 1.94–2.29 Å
C) P-1, 235.6 Å³ per formula unit, relative energy 15.1 kcal/mol
   Li: 3 O at 1.97–2.11 Å
   Cr: 4 to 6 O at 1.99–2.56 Å
   P: 4 O at 1.51–1.58 Å
   O: 1 P at 1.51–1.58 Å, 1 to 2 Cr at 1.99–2.56 Å, 0 to 1 Li at 1.97–2.11 Å
D) P-1, 249.5 Å³ per formula unit, relative energy 21.6 kcal/mol
   Li: 3 to 4 O at 1.89–2.23 Å
   Cr: 5 to 6 O at 1.97–2.51 Å
   P: 4 O at 1.50–1.62 Å
   O: 1 P at 1.50–1.62 Å, 1 to 3 Cr at 1.97–2.51 Å, 0 to 1 Li at 1.89–2.23 Å
E) P2_12_12_1, 228.4 Å³ per formula unit, relative energy 0.0 kcal/mol
   Li: 4 O at 1.98–2.06 Å
   Cr: 4 to 5 O at 1.97–2.43 Å
   P: 4 O at 1.51–1.56 Å
   O: 1 P at 1.51–1.56 Å, 1 to 2 Cr at 1.97–2.43 Å, 0 to 1 Li at 1.98–2.06 Å
F) P-1, 237.1 Å³ per formula unit, relative energy 13.5 kcal/mol
   Li: 3 O at 1.91–2.09 Å
   Cr: 4 to 5 O at 1.97–2.34 Å
   P: 4 O at 1.50–1.56 Å
   O: 1 P at 1.50–1.56 Å, 0 to 2 Cr at 1.97–2.34 Å, 0 to 2 Li at 1.91–2.09 Å

# Polymorphs of LiCrP2O7 (±7 meV/atom)

1) C2/c, 139.5 Å³ per formula unit, relative energy 209 meV/atom; a = 8.210 Å, b = 13.311 Å, c = 10.253 Å, β = 95.3 °
   Li: 4 O at 1.84–2.34 Å
   Cr: 5 O at 1.86–2.04 Å
   P: 4 O at 1.46–1.64 Å
   O: 1 to 2 P at 1.46–1.64 Å, 0 to 2 Cr at 1.86–2.04 Å, 0 to 1 Li at 1.84–2.34 Å
2) P2_1/c, 118.7 Å³ per formula unit, relative energy 82 meV/atom; a = 6.866 Å, b = 8.286 Å, c = 9.002 Å, β = 112.0 °
   Li: 6 O at 1.92–2.45 Å
   Cr: 5 O at 1.91–1.96 Å
   P: 4 O at 1.48–1.60 Å
   O: 1 to 2 P at 1.48–1.60 Å, 0 to 1 Cr at 1.91–1.96 Å, 0 to 2 Li at 1.92–2.45 Å
3) P2_1/c, 123.5 Å³ per formula unit, relative energy 8 meV/atom; a = 6.867 Å, b = 8.072 Å, c = 9.558 Å, β = 111.2 °
   Li: 4 O at 1.91–2.05 Å
   Cr: 6 O at 1.96–1.99 Å
   P: 4 O at 1.50–1.60 Å
   O: 1 to 2 P at 1.50–1.60 Å, 0 to 1 Li at 1.91–2.05 Å, 0 to 1 Cr at 1.96–1.99 Å
4) P2_1/c, 115.8 Å³ per formula unit, relative energy 22 meV/atom; a = 6.633 Å, b = 7.947 Å, c = 9.197 Å, β = 107.1 °
   Li: 4 O at 1.98–2.34 Å
   Cr: 6 O at 1.90–2.03 Å
   P: 4 O at 1.49–1.61 Å
   O: 1 to 2 P at 1.49–1.61 Å, 0 to 1 Cr at 1.90–2.03 Å, 0 to 2 Li at 1.98–2.34 Å
5) C2/m, 116.7 Å³ per formula unit, relative energy 29 meV/atom; a = 9.713 Å, b = 8.118 Å, c = 6.585 Å, β = 116.0 °
   Li: 4 O at 1.96–2.24 Å
   Cr: 6 O at 1.92–2.00 Å
   P: 4 O at 1.49–1.60 Å
   O: 1 to 2 P at 1.49–1.60 Å, 0 to 2 Cr at 1.92–2.00 Å, 0 to 2 Li at 1.96–2.24 Å
6) P2_1/c, 128.8 Å³ per formula unit, relative energy 54 meV/atom; a = 5.011 Å, b = 8.020 Å, c = 13.373 Å, β = 106.5 °
   Li: 4 O at 1.92–2.09 Å
   Cr: 6 O at 1.93–2.05 Å
   P: 4 O at 1.50–1.61 Å
   O: 1 to 2 P at 1.50–1.61 Å, 0 to 1 Cr at 1.93–2.05 Å, 0 to 1 Li at 1.92–2.09 Å
7) C2, 111.6 Å³ per formula unit, relative energy 1 meV/atom; a = 6.446 Å, b = 7.996 Å, c = 4.451 Å, β = 103.4 °
   Li: 4 O at 2.05 Å
   Cr: 6 O at 1.95–2.00 Å
   P: 4 O at 1.50–1.59 Å
   O: 1 to 2 P at 1.50–1.59 Å, 0 to 1 Cr at 1.95–2.00 Å, 0 to 1 Li at 2.05 Å
8) C2/c, 115.6 Å³ per formula unit, relative energy 0 meV/atom; a = 9.461 Å, b = 8.018 Å, c = 13.009 Å, β = 110.4 °
   Li: 4 O at 2.01–2.08 Å
   Cr: 6 O at 1.94–2.00 Å
   P: 4 O at 1.50–1.61 Å
   O: 1 to 2 P at 1.50–1.61 Å, 0 to 1 Cr at 1.94–2.00 Å, 0 to 1 Li at 2.01–2.08 Å

# Crystal structure (±0.03 eV/atom)

Li5Cr3P4O16
Space group P1 (No. 1), 28 atoms in the conventional cell
Cell: a = 4.917 Å, b = 7.857 Å, c = 8.378 Å, α = 109.48 °, β = 90.76 °, γ = 104.83 °
Li ×1 at 0.1658 0.8977 0.8939
Li ×1 at 0.8300 0.0947 0.0987
Li ×1 at 0.2074 0.0144 0.2858
Li ×1 at 0.7729 0.9623 0.6957
Li ×1 at 0.6075 0.7665 0.2928
Cr ×1 at 0.0042 0.5091 0.0155
Cr ×1 at 0.5006 0.5031 0.4993
Cr ×1 at 0.4150 0.2483 0.7234
P ×1 at 0.5864 0.6959 0.9100
P ×1 at 0.4108 0.3038 0.0995
P ×1 at 0.1305 0.7939 0.5264
P ×1 at 0.8731 0.2061 0.4623
O ×1 at 0.7368 0.6684 0.0570
O ×1 at 0.2547 0.3346 0.9521
O ×1 at 0.2457 0.8263 0.3696
O ×1 at 0.7595 0.1682 0.6209
O ×1 at 0.8004 0.7336 0.5036
O ×1 at 0.2043 0.2700 0.4931
O ×1 at 0.2480 0.6577 0.5794
O ×1 at 0.7596 0.3526 0.4260
O ×1 at 0.2854 0.7036 0.9500
O ×1 at 0.7116 0.2993 0.0549
O ×1 at 0.5865 0.5265 0.7454
O ×1 at 0.3995 0.4665 0.2602
O ×1 at 0.7450 0.8783 0.8864
O ×1 at 0.2537 0.1129 0.1061
O ×1 at 0.2039 0.9787 0.6864
O ×1 at 0.8012 0.0272 0.3055
Volume 293.2 Å³ per formula unit, formation energy -2.545 eV/atom